## Crystal structures of MnPt2Cu (computed, machine-learned potential, ±3 kJ/mol)

a) I4/mmm, 55.6 Å³ per formula unit, relative energy 0.0 kJ/mol; a = 3.914 Å, c = 7.264 Å
   Mn (0.500, 0.500, 0.500): 8 Pt at 2.67 Å, 4 Cu at 2.77 Å
   Cu (0.500, 0.500, 0.000): 8 Pt at 2.67 Å, 4 Mn at 2.77 Å
   Pt (0.000, 0.500, 0.250): 4 Cu at 2.67 Å, 4 Mn at 2.67 Å, 4 Pt at 2.77 Å

b) Fm-3m, 55.6 Å³ per formula unit, relative energy 16.8 kJ/mol; a = 6.058 Å
   Mn (0.000, 0.000, 0.000): 8 Pt at 2.62 Å, 6 Cu at 3.03 Å
   Cu (0.500, 0.000, 0.000): 8 Pt at 2.62 Å, 6 Mn at 3.03 Å
   Pt (0.250, 0.250, 0.250): 4 Cu at 2.62 Å, 4 Mn at 2.62 Å, 6 Pt at 3.03 Å

---

## Crystal structures of MnRh2Ga

1) P4/mmm, 54.7 Å³ per formula unit, relative energy 12.0 kJ/mol
   Mn: 8 Rh at 2.64 Å, 4 Mn at 3.01 Å, 2 Ga at 3.01 Å
   Ga: 8 Rh at 2.58 Å, 4 Ga at 3.01 Å, 2 Mn at 3.01 Å
   Rh: 4 Ga at 2.58 Å, 4 Mn at 2.64 Å, 6 Rh at 2.90–3.13 Å

2) Fm-3m, 54.3 Å³ per formula unit, relative energy 0.0 kJ/mol
   Mn: 8 Rh at 2.60 Å, 6 Ga at 3.01 Å
   Ga: 8 Rh at 2.60 Å, 6 Mn at 3.01 Å
   Rh: 4 Ga at 2.60 Å, 4 Mn at 2.60 Å, 6 Rh at 3.01 Å

---

## Crystal structures of MnRh2In (±7 meV/atom)

1) P4/mmm, 60.0 Å³ per formula unit, energy above the lowest 38 meV/atom
   Mn: 8 Rh at 2.66 Å, 2 In at 3.09 Å, 4 Mn at 3.12 Å
   In: 8 Rh at 2.72 Å, 2 Mn at 3.09 Å, 4 In at 3.12 Å
   Rh: 4 Mn at 2.66 Å, 4 In at 2.72 Å, 6 Rh at 2.97–3.20 Å
2) Fm-3m, 60.0 Å³ per formula unit, energy above the lowest 0 meV/atom
   Mn: 8 Rh at 2.69 Å, 6 In at 3.11 Å
   In: 8 Rh at 2.69 Å, 6 Mn at 3.11 Å
   Rh: 4 In at 2.69 Å, 4 Mn at 2.69 Å, 6 Rh at 3.11 Å

---

## Crystal structures of MnRh2Sb (±0.6 kcal/mol)

a) P4/mmm, 62.2 Å³ per formula unit, energy above the lowest 11.6 kcal/mol
   Mn: 8 Rh at 2.73 Å, 2 Sb at 2.97 Å, 4 Mn at 3.24 Å
   Sb: 8 Rh at 2.73 Å, 2 Mn at 2.97 Å, 4 Sb at 3.24 Å
   Rh: 4 Sb at 2.73 Å, 4 Mn at 2.73 Å, 6 Rh at 2.97–3.24 Å

b) P4/mmm, 61.0 Å³ per formula unit, energy above the lowest 0.0 kcal/mol
   Mn: 8 Rh at 2.73 Å, 4 Sb at 2.93 Å, 2 Mn at 3.56 Å
   Sb: 8 Rh at 2.73 Å, 4 Mn at 2.93 Å
   Rh: 4 Sb at 2.73 Å, 4 Mn at 2.73 Å, 4 Rh at 2.93 Å